Crystal structures (computed, ±0.05 eV per atom)

H10N2SO4
Space group P2_1/c (No. 14), 68 atoms in the conventional cell
Cell: a = 6.991 Å, b = 6.176 Å, c = 13.617 Å, β = 99.76 °
H ×4 at 0.4080 0.6820 0.6508; neighbours 1 N at 1.02 Å
H ×4 at 0.3327 0.9259 0.6779; neighbours 1 N at 1.04 Å
H ×4 at 0.4157 0.7622 0.7699; neighbours 1 N at 1.02 Å
H ×4 at 0.5821 0.8623 0.7043; neighbours 1 N at 1.07 Å
H ×4 at 0.3972 0.2712 0.5126; neighbours 1 N at 1.03 Å
H ×4 at 0.1697 0.2156 0.5272; neighbours 1 N at 1.03 Å
H ×4 at 0.1586 0.5365 0.7420; neighbours 1 O at 0.96 Å
H ×4 at 0.2375 0.1606 0.4153; neighbours 1 N at 1.04 Å
H ×4 at 0.8502 0.7222 0.7936; neighbours 1 O at 1.00 Å
H ×4 at 0.9787 0.5231 0.8333; neighbours 1 O at 0.98 Å
S ×4 at 0.1998 0.5499 0.4306; neighbours 2 O at 1.47–1.48 Å, 1 N at 1.90 Å
N ×4 at 0.4359 0.8067 0.7002; neighbours 4 H at 1.02–1.07 Å
N ×4 at 0.2559 0.2623 0.4767; neighbours 3 H at 1.03 Å, 1 S at 1.90 Å
O ×4 at 0.1894 0.8446 0.0260; neighbours 1 S at 1.47 Å
O ×4 at 0.8638 0.6042 0.8445; neighbours 2 H at 0.98–1.00 Å
O ×4 at 0.1940 0.4205 0.7887; neighbours 1 H at 0.96 Å
O ×4 at 0.6119 0.4063 0.6022; neighbours 1 S at 1.48 Å
Volume 144.9 Å³ per formula unit, formation energy -12.68 eV per formula unit

V2Se2O9
Space group P2_1/c (No. 14), 52 atoms in the conventional cell
Cell: a = 8.042 Å, b = 10.320 Å, c = 10.227 Å, β = 126.87 °
V ×4 at 0.1344 0.4727 0.2894; neighbours 6 O at 1.58–2.44 Å
V ×4 at 0.4759 0.3890 0.7040; neighbours 6 O at 1.58–2.36 Å
Se ×4 at 0.2507 0.1642 0.3678; neighbours 3 O at 1.70–1.73 Å
Se ×4 at 0.8176 0.3477 0.3767; neighbours 3 O at 1.67–1.72 Å
O ×4 at 0.0545 0.4147 0.1182; neighbours 1 V at 1.58 Å
O ×4 at 0.2599 0.3218 0.4290; neighbours 1 Se at 1.73 Å, 2 V at 1.94–2.36 Å
O ×4 at 0.8670 0.4294 0.2624; neighbours 1 Se at 1.67 Å, 1 V at 2.05 Å
O ×4 at 0.0091 0.6443 0.2351; neighbours 1 Se at 1.70 Å, 1 V at 1.95 Å
O ×4 at 0.3668 0.5470 0.3552; neighbours 2 V at 1.74–1.82 Å
O ×4 at 0.2722 0.5272 0.5698; neighbours 1 Se at 1.72 Å, 2 V at 1.98–2.44 Å
O ×4 at 0.2602 0.3100 0.7084; neighbours 1 Se at 1.70 Å, 1 V at 1.94 Å
O ×4 at 0.5847 0.2207 0.7243; neighbours 1 Se at 1.71 Å, 1 V at 1.90 Å
O ×4 at 0.6050 0.4429 0.8845; neighbours 1 V at 1.58 Å
Volume 169.8 Å³ per formula unit, formation energy -21.49 eV per formula unit

Li2Ni3FeO8
Space group C2/m (No. 12), 28 atoms in the conventional cell
Cell: a = 9.980 Å, b = 5.636 Å, c = 5.815 Å, β = 125.25 °
Li ×2 at 0.5000 0.5000 0.0000; neighbours 6 O at 2.07 Å
Li ×2 at 0.0000 0.5000 0.0000; neighbours 6 O at 2.00–2.17 Å
Fe ×2 at 0.5000 0.0000 0.5000; neighbours 6 O at 2.00–2.03 Å
Ni ×2 at 0.0000 0.0000 0.5000; neighbours 6 O at 1.90–2.10 Å
Ni ×4 at 0.2500 0.2500 0.5000; neighbours 6 O at 1.87 Å
O ×4 at 0.2560 0.0000 0.7174; neighbours 3 Ni at 1.87–2.10 Å, 1 Li at 2.00 Å
O ×4 at 0.2475 0.5000 0.7103; neighbours 2 Ni at 1.88 Å, 1 Fe at 2.03 Å, 1 Li at 2.07 Å
O ×8 at 0.9784 0.2373 0.7080; neighbours 2 Ni at 1.87–1.90 Å, 1 Fe at 2.00 Å, 2 Li at 2.07–2.17 Å
Volume 133.6 Å³ per formula unit, formation energy -19.08 eV per formula unit

CaHoZn2
Space group Fm-3m (No. 225), 16 atoms in the conventional cell
Cell: a = 7.164 Å
Ca ×4 at 0.0000 0.0000 0.5000; neighbours 8 Zn at 3.10 Å, 6 Ho at 3.58 Å
Ho ×4 at 0.0000 0.0000 0.0000; neighbours 8 Zn at 3.10 Å, 6 Ca at 3.58 Å
Zn ×8 at 0.2500 0.2500 0.2500; neighbours 4 Ho at 3.10 Å, 4 Ca at 3.10 Å
Volume 91.9 Å³ per formula unit, formation energy -1.02 eV per formula unit

Eu2Au2Sn5
Space group P2_1/m (No. 11), 18 atoms in the conventional cell
Cell: a = 9.383 Å, b = 4.586 Å, c = 10.297 Å, β = 91.30 °
Eu ×2 at 0.1399 0.7500 0.2530; neighbours 3 Au at 3.27–3.35 Å, 11 Sn at 3.28–3.65 Å, 3 Eu at 4.26–4.59 Å
Eu ×2 at 0.5937 0.7500 0.2529; neighbours 10 Sn at 3.29–3.73 Å, 6 Au at 3.31–3.92 Å, 3 Eu at 4.26–4.59 Å
Sn ×2 at 0.6357 0.2500 0.0237; neighbours 3 Au at 2.75–2.85 Å, 5 Sn at 3.22–3.45 Å, 4 Eu at 3.32–3.58 Å
Sn ×2 at 0.8678 0.2500 0.2586; neighbours 1 Au at 2.88 Å, 5 Sn at 3.22–3.36 Å, 4 Eu at 3.43 Å
Sn ×2 at 0.1056 0.2500 0.9785; neighbours 1 Au at 2.74 Å, 6 Sn at 3.07–3.36 Å, 4 Eu at 3.28–3.73 Å
Sn ×2 at 0.1182 0.2500 0.5180; neighbours 5 Sn at 2.94–3.25 Å, 2 Au at 3.00 Å, 4 Eu at 3.42–3.57 Å
Sn ×2 at 0.6081 0.7500 0.6151; neighbours 4 Au at 2.71–2.80 Å, 1 Sn at 2.94 Å, 5 Eu at 3.29–3.73 Å
Au ×2 at 0.6456 0.7500 0.8763; neighbours 5 Sn at 2.71–2.85 Å, 5 Eu at 3.35–3.92 Å
Au ×2 at 0.3239 0.7500 0.5265; neighbours 6 Sn at 2.80–3.00 Å, 4 Eu at 3.27–3.83 Å
Volume 221.5 Å³ per formula unit, formation energy -5.16 eV per formula unit

Fe2N2S3O12
Space group P2_13 (No. 198), 76 atoms in the conventional cell
Cell: a = 9.728 Å
Fe ×4 at 0.3367 0.3367 0.3367; neighbours 6 O at 1.99 Å
Fe ×4 at 0.6053 0.6053 0.6053; neighbours 6 O at 1.97–2.00 Å
S ×12 at 0.0200 0.2096 0.3762; neighbours 4 O at 1.46–1.47 Å
N ×4 at 0.0368 0.0368 0.0368
N ×4 at 0.8177 0.8177 0.8177
O ×12 at 0.0068 0.0646 0.3343; neighbours 1 S at 1.47 Å, 1 Fe at 2.00 Å
O ×12 at 0.2670 0.4950 0.4455; neighbours 1 S at 1.47 Å, 1 Fe at 1.99 Å
O ×12 at 0.0397 0.7967 0.2298; neighbours 1 S at 1.46 Å, 1 Fe at 1.97 Å
O ×12 at 0.1654 0.2426 0.3967; neighbours 1 S at 1.46 Å, 1 Fe at 1.99 Å
Volume 230.1 Å³ per formula unit, formation energy -17.12 eV per formula unit